# Relaxed crystal structure (computed, machine-learned potential, ±0.03 eV/atom)

### NiMn3O10
Space group P1 (No. 1), 28 atoms in the conventional cell
Cell: a = 7.500 Å, b = 7.508 Å, c = 8.399 Å, α = 63.63 °, β = 88.77 °, γ = 60.09 °
Mn ×1 at 0.1432 0.5554 0.0011
Mn ×1 at 0.5736 0.2680 0.9975
Mn ×1 at 0.2841 0.1246 0.9998
Mn ×1 at 0.8575 0.4094 0.9988
Mn ×1 at 0.4261 0.6990 0.9995
Mn ×1 at 0.7166 0.8403 1.0000
Ni ×1 at 0.0676 0.8363 0.2252
Ni ×1 at 0.9295 0.1333 0.7661
O ×1 at 0.9440 0.5182 0.1334
O ×1 at 0.6613 0.3711 0.1316
O ×1 at 0.5138 0.8011 0.1328
O ×1 at 0.0566 0.4469 0.8671
O ×1 at 0.3379 0.5953 0.8665
O ×1 at 0.4861 0.1641 0.8658
O ×1 at 0.0937 0.0950 0.1424
O ×1 at 0.2511 0.6296 0.1457
O ×1 at 0.7843 0.9443 0.1427
O ×1 at 0.9076 0.8682 0.8580
O ×1 at 0.7518 0.3347 0.8543
O ×1 at 0.2122 0.0226 0.8577
O ×1 at 0.3730 0.2317 0.1290
O ×1 at 0.6281 0.7339 0.8697
O ×1 at 0.4216 0.8327 0.4982
O ×1 at 0.0882 0.5174 0.4860
O ×1 at 0.2927 0.0069 0.5052
O ×1 at 0.6721 0.3083 0.5195
O ×1 at 0.9367 0.5000 0.5018
O ×1 at 0.5890 0.2121 0.5046
Volume 177.5 Å³ per formula unit, formation energy -1.265 eV/atom